Relaxed crystal structure (computed, ±5 kJ/mol per atom)

### Pr4Ge3
Space group I-43d (No. 220), 28 atoms in the conventional cell
Cell: a = 9.094 Å
Pr ×16 at 0.9326 0.4326 0.0674
Ge ×12 at 0.7500 0.1250 0.0000
Volume 188.0 Å³ per formula unit, formation energy -625 kJ/mol